Reactions of solids, 0 K (calculated, from a machine-learned potential)

3 MgSe + 2 YI3 ⟶ 3 MgI2 + Y2Se3
Formation energies (eV): MgSe −3.044; YI3 −6.544; MgI2 −3.808; Y2Se3 −10.983.
ΔE = 3×(−3.808) + 1×(−10.983) − 3×(−3.044) − 2×(−6.544) ≈ −0.19 ± 0.4 eV

6 CsF + Lu2S3 ⟶ 3 Cs2S + 2 LuF3
Formation energies (eV): CsF −5.755; Lu2S3 −11.690; Cs2S −3.743; LuF3 −17.445.
ΔE = 3×(−3.743) + 2×(−17.445) − 6×(−5.755) − 1×(−11.690) ≈ 0.10 ± 0.4 eV

3 Cs2O + Al2Te3 ⟶ 3 Cs2Te + Al2O3
Formation energies (eV): Cs2O −3.516; Al2Te3 −2.827; Cs2Te −3.675; Al2O3 −17.463.
ΔE = 3×(−3.675) + 1×(−17.463) − 3×(−3.516) − 1×(−2.827) ≈ −15.11 ± 0.4 eV

Li2Te + 2 KCl ⟶ 2 LiCl + K2Te
Formation energies (eV): Li2Te −3.60; KCl −4.53; LiCl −4.25; K2Te −3.56.
ΔE = 2×(−4.25) + 1×(−3.56) − 1×(−3.60) − 2×(−4.53) = 0.60 ± 0.2 eV

4 KBr + ZrTe2 ⟶ 2 K2Te + ZrBr4
Formation energies (eV): KBr −4.01; ZrTe2 −3.08; K2Te −3.56; ZrBr4 −7.22.
ΔE = 2×(−3.56) + 1×(−7.22) − 4×(−4.01) − 1×(−3.08) = 4.78 ± 0.3 eV

3 ZnS + Al2Se3 ⟶ 3 ZnSe + Al2S3
Formation energies (eV): ZnS −2.093; Al2Se3 −5.270; ZnSe −1.846; Al2S3 −6.615.
ΔE = 3×(−1.846) + 1×(−6.615) − 3×(−2.093) − 1×(−5.270) ≈ −0.60 ± 0.3 eV

3 MgSe + 2 GaF3 ⟶ 3 MgF2 + Ga2Se3
Formation energies (eV): MgSe −3.044; GaF3 −11.765; MgF2 −11.684; Ga2Se3 −3.712.
ΔE = 3×(−11.684) + 1×(−3.712) − 3×(−3.044) − 2×(−11.765) ≈ −6.10 ± 0.4 eV

CaSe + BaF2 ⟶ CaF2 + BaSe
Formation energies (eV): CaSe −4.6284; BaF2 −12.5812; CaF2 −12.7756; BaSe −4.7889.
ΔE = 1×(−12.7756) + 1×(−4.7889) − 1×(−4.6284) − 1×(−12.5812) ≈ −0.35 ± 0.15 eV

Li2S + MgO ⟶ Li2O + MgS
Formation energies (eV): Li2S −4.63; MgO −6.26; Li2O −6.23; MgS −3.49.
ΔE = 1×(−6.23) + 1×(−3.49) − 1×(−4.63) − 1×(−6.26) = 1.17 ± 0.11 eV

3 MgF2 + La2Se3 ⟶ 3 MgSe + 2 LaF3
Formation energies (eV): MgF2 −11.684; La2Se3 −11.515; MgSe −3.044; LaF3 −17.874.
ΔE = 3×(−3.044) + 2×(−17.874) − 3×(−11.684) − 1×(−11.515) ≈ 1.69 ± 0.4 eV

* * *

2 KI + Cs2Se ⟶ K2Se + 2 CsI   -36 ± 20 kJ/mol
3 Cs2Te + 2 YCl3 ⟶ 6 CsCl + Y2Te3   -376 ± 50 kJ/mol
Li3N + 3 AgF ⟶ 3 LiF + Ag3N   -761 ± 30 kJ/mol
Na2Te + K2Se ⟶ Na2Se + K2Te   -18 ± 17 kJ/mol
Ag2S + CdSe ⟶ Ag2Se + CdS   -21 ± 14 kJ/mol
Na3N + 3 AgI ⟶ 3 NaI + Ag3N   -443 ± 30 kJ/mol

* * *

3 ZnBr2 + Gd2Te3 = 3 ZnTe + 2 GdBr3   -53 ± 10 kcal/mol
Rb2Se + ZnF2 = 2 RbF + ZnSe   -38 ± 4 kcal/mol
3 CaCl2 + La2O3 = 3 CaO + 2 LaCl3   33 ± 5 kcal/mol
3 CaBr2 + 2 LaN = Ca3N2 + 2 LaBr3   92 ± 10 kcal/mol
4 YBr3 + 3 ZrI4 = 4 YI3 + 3 ZrBr4   51 ± 5 kcal/mol
2 KCl + Rb2Te = K2Te + 2 RbCl   0 ± 5 kcal/mol
2 Na2Se + ZrO2 = 2 Na2O + ZrSe2   135 ± 6 kcal/mol
2 La2O3 + 3 HfS2 = 2 La2S3 + 3 HfO2   -153 ± 10 kcal/mol
3 BaF2 + 2 LuI3 = 3 BaI2 + 2 LuF3   -105 ± 3 kcal/mol
2 K2Se + ZrO2 = 2 K2O + ZrSe2   167 ± 6 kcal/mol

* * *

3 MgSe + Nd2O3 ⟶ 3 MgO + Nd2Se3
Formation energies (kcal/mol): MgSe -70.2; Nd2O3 -431.8; MgO -144.3; Nd2Se3 -254.3.
ΔE = 3×(-144.3) + 1×(-254.3) − 3×(-70.2) − 1×(-431.8) ≈ -45 ± 8 kcal/mol

3 LiCl + LaF3 ⟶ 3 LiF + LaCl3
Formation energies (kcal/mol): LiCl -98; LaF3 -412; LiF -148; LaCl3 -257.
ΔE = 3×(-148) + 1×(-257) − 3×(-98) − 1×(-412) = 5 ± 1.7 kcal/mol